# Relaxed crystal structures (calculated, ±0.05 eV per atom)

MgCeAu
Space group P-62m (No. 189), 9 atoms in the conventional cell
Cell: a = 7.760 Å, c = 4.148 Å
Ce ×3 at 0.0000 0.5847 0.5000; neighbours 5 Au at 3.12–3.22 Å, 6 Mg at 3.38–3.49 Å, 6 Ce at 4.04–4.15 Å
Mg ×3 at 0.0000 0.2404 0.0000; neighbours 4 Au at 2.79–3.01 Å, 2 Mg at 3.23 Å, 6 Ce at 3.38–3.49 Å
Au ×2 at 0.3333 0.6667 0.0000; neighbours 3 Mg at 3.01 Å, 6 Ce at 3.12 Å
Au ×1 at 0.0000 0.0000 0.5000; neighbours 6 Mg at 2.79 Å, 3 Ce at 3.22 Å
Volume 72.1 Å³ per formula unit, formation energy -1.87 eV per formula unit
Same arrangement of atoms: MgPrPt, MgNdAg, ErNiZn, MgGdPt

Ce2AuP3
Space group Pnma (No. 62), 24 atoms in the conventional cell
Cell: a = 7.682 Å, b = 4.186 Å, c = 15.994 Å
Ce ×4 at 0.7352 0.7500 0.4749; neighbours 8 P at 2.88–3.56 Å, 3 Au at 3.29–3.46 Å, 10 Ce at 4.00–4.65 Å
Ce ×4 at 0.4020 0.2500 0.7951; neighbours 8 P at 2.88–3.69 Å, 4 Au at 3.23–3.76 Å, 8 Ce at 4.00–4.45 Å
P ×4 at 0.8841 0.7500 0.0884; neighbours 2 Au at 2.45 Å, 5 Ce at 2.88–3.69 Å
P ×4 at 0.2015 0.7500 0.7023; neighbours 1 P at 2.19 Å, 2 Au at 2.52–2.77 Å, 6 Ce at 2.99–3.56 Å
P ×4 at 0.0319 0.7500 0.5924; neighbours 1 P at 2.19 Å, 5 Ce at 2.94–2.96 Å
Au ×4 at 0.5119 0.7500 0.6503; neighbours 4 P at 2.45–2.77 Å, 7 Ce at 3.23–3.76 Å
Volume 128.6 Å³ per formula unit, formation energy -7.14 eV per formula unit

CeAu2Pb
Space group Fm-3m (No. 225), 16 atoms in the conventional cell
Cell: a = 7.141 Å
Ce ×4 at 0.0000 0.0000 0.0000; neighbours 8 Au at 3.09 Å, 6 Pb at 3.57 Å, 12 Ce at 5.05 Å
Pb ×4 at 0.0000 0.5000 0.0000; neighbours 8 Au at 3.09 Å, 6 Ce at 3.57 Å
Au ×8 at 0.7500 0.7500 0.7500; neighbours 4 Pb at 3.09 Å, 4 Ce at 3.09 Å
Volume 91.0 Å³ per formula unit, formation energy -2.42 eV per formula unit
Same arrangement of atoms: YbSmPd2, NdAgAu2, Li2DyTl

CePt2Au3
Space group Imm2 (No. 44), 12 atoms in the conventional cell
Cell: a = 5.385 Å, b = 5.434 Å, c = 7.584 Å
Ce ×2 at 0.5000 0.0000 0.5050; neighbours 6 Pt at 3.11–3.18 Å, 10 Au at 3.16–3.34 Å
Pt ×4 at 0.5000 0.7507 0.8746; neighbours 7 Au at 2.68–3.16 Å, 2 Pt at 2.71 Å, 3 Ce at 3.11–3.18 Å
Au ×4 at 0.7489 0.0000 0.1234; neighbours 5 Au at 2.68–3.18 Å, 4 Pt at 2.68–2.70 Å, 3 Ce at 3.16–3.19 Å
Au ×2 at 0.0000 0.0000 0.7491; neighbours 6 Au at 3.14–3.18 Å, 6 Pt at 3.15 Å, 4 Ce at 3.27–3.34 Å
Volume 111.0 Å³ per formula unit, formation energy -3.67 eV per formula unit